Polymorphs of NaVO2 (calculated, from a machine-learned potential, ±3 kJ/mol)

a) R-3m, 41.3 Å³ per formula unit, relative energy 0.0 kJ/mol
   Na: 6 O at 2.35 Å
   V: 6 O at 2.04 Å
   O: 3 V at 2.04 Å, 3 Na at 2.35 Å
b) P-3m1, 42.0 Å³ per formula unit, relative energy 28.6 kJ/mol
   Na: 6 O at 2.39 Å
   V: 6 O at 2.03 Å
   O: 3 V at 2.03 Å, 3 Na at 2.39 Å

Polymorphs of NaVP2O7 (±1.7 kcal/mol)

a) P2_1/c, 127.3 Å³ per formula unit, relative energy 0.0 kcal/mol
   Na: 7 O at 2.38–2.95 Å
   V: 6 O at 1.96–2.07 Å
   P: 4 O at 1.49–1.61 Å
   O: 1 to 2 P at 1.49–1.61 Å, 0 to 1 V at 1.96–2.07 Å, 0 to 2 Na at 2.38–2.95 Å
b) P2_1, 130.9 Å³ per formula unit, relative energy 0.7 kcal/mol
   Na: 6 O at 2.30–2.57 Å
   V: 6 O at 1.97–2.05 Å
   P: 4 O at 1.50–1.61 Å
   O: 1 to 2 P at 1.50–1.61 Å, 0 to 1 V at 1.97–2.05 Å, 0 to 1 Na at 2.30–2.57 Å

Polymorphs of NaVP2O8 (±8 kJ/mol)

A) P4_2nm, 161.0 Å³ per formula unit, energy above the lowest 35.4 kJ/mol
   Na: 8 O at 2.31–2.76 Å
   V: 5 O at 1.56–1.89 Å
   P: 4 O at 1.46–1.61 Å
   O: 0 to 1 V at 1.56–1.89 Å, 0 to 2 P at 1.46–1.61 Å, 0 to 2 Na at 2.31–2.76 Å

B) P2_1/c, 162.0 Å³ per formula unit, energy above the lowest 0.0 kJ/mol
   Na: 7 O at 2.19–3.02 Å
   V: 6 O at 1.59–2.14 Å
   P: 4 O at 1.48–1.63 Å
   O: 0 to 2 P at 1.48–1.63 Å, 0 to 1 V at 1.59–2.14 Å, 0 to 2 Na at 2.19–3.02 Å

Polymorphs of NaVPO5 (±7 meV/atom)

A) P4_2/ncm, 102.2 Å³ per formula unit, relative energy 35 meV/atom; a = 6.246 Å, c = 10.475 Å; origin choice 2
   Na (0.500, 0.500, 0.500): 6 O at 2.32–2.57 Å
   V (0.750, 0.750, 0.279): 5 O at 1.60–1.98 Å
   P (0.250, 0.750, 0.750): 4 O at 1.53 Å
   O (0.245, 0.948, 0.664): 1 P at 1.53 Å, 1 V at 1.98 Å, 1 Na at 2.32 Å
   O (0.750, 0.750, 0.626): 1 V at 1.60 Å, 2 Na at 2.57 Å

B) P2_1/c, 87.4 Å³ per formula unit, relative energy 0 meV/atom; a = 6.481 Å, b = 8.404 Å, c = 7.097 Å, β = 115.2 °
   Na (0.745, 0.411, 0.207): 8 O at 2.26–3.02 Å
   V (0.245, 0.237, 0.028): 6 O at 1.63–2.12 Å
   P (0.251, 0.935, 0.751): 4 O at 1.53 Å
   O (0.348, 0.040, 0.629): 1 P at 1.55 Å, 1 V at 2.02 Å, 2 Na at 2.43–2.45 Å
   O (0.751, 0.678, 0.252): 2 V at 1.63–2.12 Å, 1 Na at 2.26 Å
   O (0.926, 0.319, 0.899): 1 P at 1.53 Å, 1 V at 2.00 Å, 2 Na at 2.38–2.98 Å
   O (0.140, 0.462, 0.362): 1 P at 1.54 Å, 1 V at 1.99 Å, 2 Na at 2.35–3.02 Å
   O (0.560, 0.330, 0.590): 1 P at 1.54 Å, 1 V at 1.98 Å, 1 Na at 2.32 Å

C) Pnma, 90.4 Å³ per formula unit, relative energy 39 meV/atom; a = 7.476 Å, b = 6.357 Å, c = 7.605 Å
   Na (0.500, 0.000, 0.500): 6 O at 2.22–2.33 Å
   V (0.825, 0.250, 0.713): 6 O at 1.63–2.31 Å
   P (0.623, 0.250, 0.107): 4 O at 1.52–1.55 Å
   O (0.554, 0.750, 0.992): 1 P at 1.52 Å, 1 V at 1.91 Å
   O (0.611, 0.250, 0.672): 2 V at 1.63–2.31 Å, 2 Na at 2.22 Å
   O (0.717, 0.750, 0.478): 1 P at 1.55 Å, 1 V at 2.04 Å, 2 Na at 2.28 Å
   O (0.635, 0.057, 0.229): 1 P at 1.54 Å, 1 V at 1.98 Å, 1 Na at 2.33 Å